## Bond lengths by coordination number (calculated)

| bond | neighbours | average length, median (Å) | average length, middle 80% (Å) | crystals | example |
| --- | --- | --- | --- | --- | --- |
| Ni–N | 2 | 1.81 | 1.75–1.87 | 46 | Ni2ReN3 |
| Ni–N | 3 | 1.88 | 1.81–1.95 | 23 | Sr8Ni3N8 |
| Ni–N | 4 | 1.94 | 1.88–2.07 | 51 | Ni3Cr2N4 |
| Ni–N | 5 | 2.07 | 1.98–2.19 | 7 | Ni3Fe2N4 |
| Ni–N | 6 | 2.07 | 1.97–2.13 | 37 | NiAs2N6S6F18 |